# GCu (Pm-3m), G = Eu, Tb, Dy, Ho and Tm (calculated, ±1.2 kcal/mol per atom)

| compound | a (Å) | G–Cu distance (Å) | formation energy from the elements (kcal/mol) |
| --- | --- | --- | --- |
| EuCu | 3.656 | 3.17 | -2 |
| TbCu | 3.461 | 3.00 | -10 |
| DyCu | 3.441 | 2.98 | -11 |
| HoCu | 3.424 | 2.97 | -11 |
| TmCu | 3.399 | 2.94 | -12 |

---

# ZGeN2 (Pna2_1), Z = Mn, Co, Ni, Cu and Zn (±0.05 eV per atom)

compound  a (Å)  b (Å)  c (Å)  energy of formation (eV per formula unit)
MnGeN2    5.490  6.671  5.241  -1.51
CoGeN2    5.436  6.445  5.156  -0.21
NiGeN2    5.285  6.663  5.041  0.15
CuGeN2    5.218  6.516  5.215  0.93
ZnGeN2    5.444  6.431  5.173  -1.45

---

# Hf3L (I4/mmm), L = Ge, Sn and Pb

compound,a (Å),c (Å),formation energy (eV per formula unit)
Hf3Ge,4.150,9.225,-1.22
Hf3Sn,4.286,9.371,-1.37
Hf3Pb,4.313,9.451,-0.60

---

# La3AlGS7 (P6_3), G = Ti, V, Mn, Fe, Co and Ni (±0.03 eV per atom)

compound,a (Å),c (Å),volume per formula unit (Å³),G–S distance (Å),formation energy from the elements (eV per formula unit)
La3AlTiS7,10.251,5.889,268.0,2.55,-25.29
La3AlVS7,10.169,5.966,267.1,2.53,-24.85
La3AlMnS7,10.211,5.980,270.0,2.58,-24.82
La3AlFeS7,10.188,5.939,266.9,2.53,-23.55
La3AlCoS7,10.139,5.979,266.1,2.50,-23.28
La3AlNiS7,10.106,5.989,264.9,2.47,-23.36

---

# MRh2Al (Fm-3m), M = Ti, Mn, Cu and Zn (±1.2 kcal/mol per atom)

compound: TiRh2Al, MnRh2Al, CuRh2Al, ZnRh2Al
a (Å): 6.058, 5.999, 5.907, 5.945
M–Rh distance (Å): 2.62, 2.60, 2.56, 2.57
formation energy (kcal/mol): -93, -70, -49, -77

---

# ARu2Ge (Fm-3m), A = Ti, Zr and Hf (±0.05 eV/atom)

| compound | a (Å) | volume per formula unit (Å³) | A–Ru distance (Å) | formation energy (eV/atom) |
| --- | --- | --- | --- | --- |
| TiRu2Ge | 6.023 | 54.6 | 2.61 | -0.746 |
| ZrRu2Ge | 6.215 | 60.0 | 2.69 | -0.672 |
| HfRu2Ge | 6.189 | 59.3 | 2.68 | -0.715 |